# Relaxed crystal structures (computed, from a machine-learned potential, ±3 kJ/mol per atom)

CoFe2O4
Space group Cm (No. 8), 112 atoms in the conventional cell
Cell: a = 10.241 Å, b = 5.921 Å, c = 19.571 Å, β = 99.73 °
Fe ×2 at 0.6524 0.5000 0.9691; neighbours 4 O at 1.88–1.92 Å
Fe ×4 at 0.8731 0.2466 0.8750; neighbours 6 O at 1.98–2.06 Å
Fe ×2 at 0.9042 0.5000 0.7193; neighbours 4 O at 1.89–1.93 Å
Fe ×2 at 0.9995 0.5000 0.0019; neighbours 6 O at 1.97–2.07 Å
Fe ×4 at 0.1249 0.2471 0.6238; neighbours 6 O at 1.97–2.06 Å
Fe ×2 at 0.2504 0.5000 0.7514; neighbours 6 O at 1.97–2.05 Å
Fe ×2 at 0.1537 0.5000 0.4676; neighbours 4 O at 1.88–1.91 Å
Fe ×4 at 0.8754 0.7502 0.3747; neighbours 6 O at 2.00–2.03 Å
Fe ×2 at 0.4016 0.5000 0.2174; neighbours 4 O at 1.88–1.90 Å
Fe ×4 at 0.1236 0.2502 0.1256; neighbours 6 O at 1.98–2.03 Å
Fe ×2 at 0.8484 0.5000 0.5309; neighbours 4 O at 1.87–1.89 Å
Fe ×2 at 0.0975 0.5000 0.2831; neighbours 4 O at 1.88–1.90 Å
Co ×2 at 0.1255 0.5000 0.8751; neighbours 6 O at 2.06–2.09 Å
Co ×2 at 0.3758 0.5000 0.6241; neighbours 6 O at 2.05–2.09 Å
Co ×2 at 0.5010 0.5000 0.4996; neighbours 6 O at 2.06–2.11 Å
Co ×2 at 0.5963 0.5000 0.7800; neighbours 4 O at 1.95–1.96 Å
Co ×2 at 0.6252 0.5000 0.3748; neighbours 6 O at 2.06–2.10 Å
Co ×2 at 0.7494 0.5000 0.2499; neighbours 6 O at 2.06–2.11 Å
Co ×2 at 0.8747 0.5000 0.1259; neighbours 6 O at 2.04–2.11 Å
Co ×2 at 0.3457 0.5000 0.0323; neighbours 4 O at 1.95–1.97 Å
O ×2 at 0.8190 0.5000 0.9363; neighbours 4 Fe at 1.92–2.07 Å
O ×2 at 0.9345 0.5000 0.8173; neighbours 3 Fe at 1.89–2.04 Å, 1 Co at 2.09 Å
O ×4 at 0.0533 0.2606 0.9372; neighbours 3 Fe at 1.89–2.04 Å, 1 Co at 2.08 Å
O ×2 at 0.0709 0.5000 0.6861; neighbours 4 Fe at 1.93–2.06 Å
O ×4 at 0.1986 0.2664 0.8137; neighbours 2 Co at 1.95–2.06 Å, 2 Fe at 1.97 Å
O ×2 at 0.3148 0.5000 0.9310; neighbours 2 Co at 1.95–2.06 Å, 2 Fe at 1.98 Å
O ×2 at 0.1853 0.5000 0.5666; neighbours 3 Fe at 1.91–2.03 Å, 1 Co at 2.08 Å
O ×4 at 0.8049 0.7606 0.6869; neighbours 3 Fe at 1.90–2.04 Å, 1 Co at 2.09 Å
O ×2 at 0.4271 0.5000 0.8146; neighbours 1 Co at 1.96 Å, 3 Fe at 2.01 Å
O ×2 at 0.3168 0.5000 0.4336; neighbours 3 Fe at 1.90–2.03 Å, 1 Co at 2.10 Å
O ×4 at 0.9468 0.7555 0.5644; neighbours 2 Fe at 1.87–1.99 Å, 2 Co at 2.06 Å
O ×2 at 0.5654 0.5000 0.6785; neighbours 2 Co at 1.96–2.05 Å, 2 Fe at 1.97 Å
O ×2 at 0.4337 0.5000 0.3162; neighbours 3 Fe at 1.90–2.02 Å, 1 Co at 2.10 Å
O ×4 at 0.0547 0.7569 0.4346; neighbours 2 Fe at 1.88–2.00 Å, 2 Co at 2.06 Å
O ×2 at 0.6867 0.5000 0.5656; neighbours 3 Fe at 1.89–2.02 Å, 1 Co at 2.11 Å
O ×2 at 0.5645 0.5000 0.1836; neighbours 3 Fe at 1.90–2.02 Å, 1 Co at 2.11 Å
O ×4 at 0.1964 0.7576 0.3154; neighbours 2 Fe at 1.88–2.00 Å, 2 Co at 2.06 Å
O ×2 at 0.8167 0.5000 0.4329; neighbours 3 Fe at 1.89–2.02 Å, 1 Co at 2.09 Å
O ×4 at 0.8031 0.2567 0.1846; neighbours 2 Fe at 1.88–2.00 Å, 2 Co at 2.05 Å
O ×2 at 0.6825 0.5000 0.0667; neighbours 3 Fe at 1.88–2.03 Å, 1 Co at 2.11 Å
O ×2 at 0.9337 0.5000 0.3163; neighbours 3 Fe at 1.90–2.02 Å, 1 Co at 2.10 Å
O ×4 at 0.9480 0.2685 0.0648; neighbours 2 Co at 1.95–2.04 Å, 2 Fe at 1.97 Å
O ×2 at 0.0662 0.5000 0.1854; neighbours 3 Fe at 1.88–2.03 Å, 1 Co at 2.10 Å
O ×2 at 0.1746 0.5000 0.0654; neighbours 1 Co at 1.97 Å, 3 Fe at 2.00 Å
Volume 73.1 Å³ per formula unit, formation energy -1080 kJ/mol

Li3Fe2O6
Space group C2/m (No. 12), 22 atoms in the conventional cell
Cell: a = 4.883 Å, b = 8.429 Å, c = 4.927 Å, β = 109.96 °
Li ×2 at 0.5000 0.5000 0.5000; neighbours 6 O at 1.92–2.14 Å
Li ×4 at 0.5000 0.8492 0.5000; neighbours 6 O at 1.99–2.18 Å
Fe ×4 at 0.5000 0.6676 0.0000; neighbours 6 O at 1.85–1.88 Å
O ×4 at 0.7060 0.5000 0.2313; neighbours 2 Fe at 1.88 Å, 3 Li at 1.92–2.03 Å
O ×8 at 0.7641 0.8132 0.2268; neighbours 2 Fe at 1.85 Å, 3 Li at 1.99–2.18 Å
Volume 95.3 Å³ per formula unit, formation energy -1780 kJ/mol